Crystal structures (calculated, machine-learned potential, ±1.2 kcal/mol per atom)

Hf2ZnHg
Space group I4/mmm (No. 139), 8 atoms in the conventional cell
Cell: a = 4.330 Å, c = 8.140 Å
Hf ×4 at 0.0000 0.5000 0.7500; neighbours 4 Hg at 2.97 Å, 4 Zn at 2.97 Å, 10 Hf at 3.06–4.33 Å
Zn ×2 at 0.0000 0.0000 0.5000; neighbours 8 Hf at 2.97 Å, 4 Hg at 3.06 Å
Hg ×2 at 0.5000 0.5000 0.5000; neighbours 8 Hf at 2.97 Å, 4 Zn at 3.06 Å
Volume 76.3 Å³ per formula unit, formation energy -17 kcal/mol

---

Ho2Hf2Mo7O28
Space group C2/c (No. 15), 156 atoms in the conventional cell
Cell: a = 20.531 Å, b = 9.752 Å, c = 13.772 Å, β = 114.09 °
Ho ×8 at 0.1378 0.0122 0.9405; neighbours 8 O at 2.26–2.40 Å
Hf ×8 at 0.3873 0.0390 0.8159; neighbours 6 O at 2.04–2.09 Å
Mo ×8 at 0.2448 0.2531 0.8287; neighbours 4 O at 1.72–1.80 Å
Mo ×8 at 0.3441 0.1154 0.5263; neighbours 4 O at 1.73–1.80 Å
Mo ×8 at 0.4384 0.3782 0.8528; neighbours 4 O at 1.73–1.82 Å
Mo ×4 at 0.5000 0.7963 0.7500; neighbours 4 O at 1.73–1.80 Å
O ×8 at 0.3069 0.1859 0.7786; neighbours 1 Mo at 1.80 Å, 1 Hf at 2.09 Å
O ×8 at 0.3575 0.2854 0.5015; neighbours 1 Mo at 1.74 Å, 1 Ho at 2.34 Å
O ×8 at 0.1909 0.1208 0.8341; neighbours 1 Mo at 1.72 Å, 1 Ho at 2.40 Å
O ×8 at 0.4810 0.4655 0.5968; neighbours 1 Mo at 1.73 Å, 1 Ho at 2.32 Å
O ×8 at 0.3999 0.3965 0.7147; neighbours 1 Mo at 1.75 Å, 1 Ho at 2.26 Å
O ×8 at 0.1911 0.3883 0.7465; neighbours 1 Mo at 1.79 Å, 1 Hf at 2.09 Å
O ×8 at 0.2464 0.4181 0.5179; neighbours 1 Mo at 1.73 Å, 1 Ho at 2.39 Å
O ×8 at 0.3816 0.4484 0.9063; neighbours 1 Mo at 1.75 Å, 1 Ho at 2.33 Å
O ×8 at 0.2901 0.3135 0.9574; neighbours 1 Mo at 1.73 Å, 1 Ho at 2.32 Å
O ×8 at 0.3817 0.9957 0.9582; neighbours 1 Mo at 1.80 Å, 1 Hf at 2.05 Å
O ×8 at 0.0667 0.1952 0.8400; neighbours 1 Mo at 1.73 Å, 1 Ho at 2.36 Å
O ×8 at 0.0351 0.3995 0.6745; neighbours 1 Mo at 1.80 Å, 1 Hf at 2.06 Å
O ×8 at 0.4563 0.1965 0.8838; neighbours 1 Mo at 1.82 Å, 1 Hf at 2.04 Å
O ×8 at 0.3848 0.0785 0.6652; neighbours 1 Mo at 1.78 Å, 1 Hf at 2.09 Å
Volume 629.3 Å³ per formula unit, formation energy -2280 kcal/mol

---

HfI3
Space group P-62m (No. 189), 8 atoms in the conventional cell
Cell: a = 7.216 Å, c = 6.514 Å
Hf ×2 at 0.0000 0.0000 0.7333; neighbours 6 I at 2.85–2.91 Å
I ×3 at 0.3227 0.0000 0.0000; neighbours 2 Hf at 2.91 Å
I ×3 at 0.6666 0.0000 0.5000; neighbours 2 Hf at 2.85 Å
Volume 146.9 Å³ per formula unit, formation energy -93 kcal/mol
Same arrangement of atoms: ZrCl3, TiI3, ZrBr3, ZrI3

---

HfI4
Space group Pa-3 (No. 205), 40 atoms in the conventional cell
Cell: a = 12.202 Å
Hf ×8 at 0.3727 0.6273 0.1273; neighbours 4 I at 2.65 Å
I ×24 at 0.7530 0.4972 0.9994; neighbours 1 Hf at 2.65 Å
I ×8 at 0.2472 0.7528 0.2528; neighbours 1 Hf at 2.65 Å
Volume 227.1 Å³ per formula unit, formation energy -108 kcal/mol
Same arrangement of atoms: ZrBr4, GeBr4, GeI4, SiBr4

---

Hf3In4
Space group P4/mbm (No. 127), 14 atoms in the conventional cell
Cell: a = 10.105 Å, c = 3.104 Å
Hf ×2 at 0.0000 0.5000 0.0000; neighbours 4 In at 3.02 Å, 6 Hf at 3.10–3.17 Å
Hf ×4 at 0.1937 0.6937 0.5000; neighbours 8 In at 3.05 Å, 4 Hf at 3.10–3.17 Å
In ×8 at 0.0455 0.2051 0.0000; neighbours 4 In at 3.00–3.10 Å, 5 Hf at 3.02–3.06 Å
Volume 158.5 Å³ per formula unit, formation energy -25 kcal/mol

---

Hf2In5
Space group P4/mbm (No. 127), 14 atoms in the conventional cell
Cell: a = 10.229 Å, c = 3.022 Å
Hf ×4 at 0.6804 0.1804 0.5000; neighbours 10 In at 3.02–3.11 Å, 2 Hf at 3.02 Å
In ×8 at 0.5611 0.7082 0.0000; neighbours 6 In at 3.02–3.34 Å, 4 Hf at 3.06–3.11 Å
In ×2 at 0.5000 0.0000 0.0000; neighbours 4 Hf at 3.02 Å, 6 In at 3.02–3.05 Å
Volume 158.1 Å³ per formula unit, formation energy -45 kcal/mol
Same arrangement of atoms: Mn2Hg5, Mn2Ga5, Ti2In5, Pd2Hg5


HfM2 (P6_3/mmc), M = Cr, Mn, Fe and Zn (±0.05 eV per atom)

compound,a (Å),c (Å),volume per formula unit (Å³),shortest distance from M (Å),formation energy from the elements (eV per formula unit)
HfCr2,5.045,16.449,45.3,2.49,-0.33
HfMn2,4.959,16.313,43.4,2.41,-0.78
HfFe2,4.960,16.156,43.0,2.46,-0.94
HfZn2,5.180,16.831,48.9,2.50,-0.68


Crystal structures (±0.05 eV/atom)

ScHf3Si4
Space group Pm (No. 6), 8 atoms in the conventional cell
Cell: a = 5.242 Å, b = 3.724 Å, c = 6.961 Å, β = 90.31 °
Hf ×1 at 0.8780 0.0000 0.1770; neighbours 7 Si at 2.70–2.89 Å, 8 Hf at 3.34–3.72 Å, 2 Sc at 3.72 Å
Hf ×1 at 0.3741 0.5000 0.3214; neighbours 7 Si at 2.69–2.90 Å, 8 Hf at 3.35–3.75 Å, 2 Sc at 3.36 Å
Hf ×1 at 0.1241 0.5000 0.8250; neighbours 7 Si at 2.70–2.90 Å, 6 Hf at 3.34–3.75 Å, 4 Sc at 3.37–3.39 Å
Sc ×1 at 0.6250 0.0000 0.6761; neighbours 7 Si at 2.70–2.91 Å, 8 Hf at 3.36–3.73 Å, 2 Sc at 3.72 Å
Si ×1 at 0.1412 0.0000 0.5421; neighbours 2 Si at 2.45 Å, 2 Sc at 2.70–2.87 Å, 5 Hf at 2.71–2.89 Å
Si ×1 at 0.3607 0.0000 0.0429; neighbours 2 Si at 2.44 Å, 6 Hf at 2.69–2.86 Å, 1 Sc at 2.91 Å
Si ×1 at 0.8578 0.5000 0.4582; neighbours 2 Si at 2.45 Å, 2 Sc at 2.70 Å, 5 Hf at 2.70–2.90 Å
Si ×1 at 0.6391 0.5000 0.9572; neighbours 2 Si at 2.44 Å, 2 Sc at 2.70 Å, 5 Hf at 2.71–2.90 Å
Volume 135.9 Å³ per formula unit, formation energy -0.862 eV/atom

ScHfTc2
Space group Fm-3m (No. 225), 16 atoms in the conventional cell
Cell: a = 6.472 Å
Hf ×4 at 0.0000 0.0000 0.0000; neighbours 8 Tc at 2.80 Å, 6 Sc at 3.24 Å
Sc ×4 at 0.0000 0.0000 0.5000; neighbours 8 Tc at 2.80 Å, 6 Hf at 3.24 Å
Tc ×8 at 0.7500 0.7500 0.2500; neighbours 4 Sc at 2.80 Å, 4 Hf at 2.80 Å, 6 Tc at 3.24 Å
Volume 67.8 Å³ per formula unit, formation energy -0.242 eV/atom
Same arrangement of atoms: Ti2ReRh, BeTiNi2, IrNiZn2, RbK2Sb

ScHfTc2
Space group P4/mmm (No. 123), 4 atoms in the conventional cell
Cell: a = 4.581 Å, c = 3.231 Å
Hf ×1 at 0.0000 0.0000 0.0000; neighbours 8 Tc at 2.80 Å, 2 Hf at 3.23 Å, 4 Sc at 3.24 Å
Sc ×1 at 0.5000 0.5000 0.0000; neighbours 8 Tc at 2.80 Å, 2 Sc at 3.23 Å, 4 Hf at 3.24 Å
Tc ×2 at 0.0000 0.5000 0.5000; neighbours 4 Sc at 2.80 Å, 4 Hf at 2.80 Å, 6 Tc at 3.23 Å
Volume 67.8 Å³ per formula unit, formation energy -0.242 eV/atom
Same arrangement of atoms: TiCrTc2, Ti2MoFe, YScAg2, Mg2IrCd

Hf2Se3
Space group Cc (No. 9), 40 atoms in the conventional cell
Cell: a = 11.061 Å, b = 6.384 Å, c = 12.954 Å, β = 106.52 °
Hf ×4 at 0.3285 0.4158 0.2310; neighbours 6 Se at 2.56–2.76 Å
Hf ×4 at 0.4161 0.4179 0.4995; neighbours 6 Se at 2.60–2.72 Å
Hf ×4 at 0.7499 0.4177 0.4986; neighbours 6 Se at 2.59–2.72 Å
Hf ×4 at 0.5818 0.9158 0.4982; neighbours 6 Se at 2.58–2.72 Å
Se ×4 at 0.7044 0.9147 0.8680; neighbours 4 Hf at 2.67–2.76 Å
Se ×4 at 0.3715 0.9192 0.8656; neighbours 4 Hf at 2.68–2.72 Å
Se ×4 at 0.5401 0.4147 0.8654; neighbours 4 Hf at 2.68–2.72 Å
Se ×4 at 0.4685 0.2396 0.1299; neighbours 4 Hf at 2.56–2.72 Å
Se ×4 at 0.6187 0.7426 0.1290; neighbours 4 Hf at 2.57–2.72 Å
Se ×4 at 0.2922 0.7663 0.1297; neighbours 4 Hf at 2.57–2.72 Å
Volume 109.6 Å³ per formula unit, formation energy -1.484 eV/atom


Crystal structures (±5 kJ/mol per atom)

Hf2VRe
Space group P4/mmm (No. 123), 4 atoms in the conventional cell
Cell: a = 4.632 Å, c = 3.288 Å
Hf ×2 at 0.0000 0.5000 0.0000; neighbours 4 Re at 2.84 Å, 4 V at 2.84 Å, 6 Hf at 3.28 Å
V ×1 at 0.0000 0.0000 0.5000; neighbours 8 Hf at 2.84 Å, 4 Re at 3.28 Å, 2 V at 3.29 Å
Re ×1 at 0.5000 0.5000 0.5000; neighbours 8 Hf at 2.84 Å, 4 V at 3.28 Å, 2 Re at 3.29 Å
Volume 70.5 Å³ per formula unit, formation energy -36 kJ/mol
Same arrangement of atoms: Ti2NbMo, Ta2NbW, Zr2CoIr, Hf2TcCu

---

Hf2ReZn
Space group Fm-3m (No. 225), 16 atoms in the conventional cell
Cell: a = 6.559 Å
Hf ×8 at 0.2500 0.7500 0.7500; neighbours 4 Zn at 2.84 Å, 4 Re at 2.84 Å, 6 Hf at 3.28 Å
Zn ×4 at 0.5000 0.5000 0.0000; neighbours 8 Hf at 2.84 Å, 6 Re at 3.28 Å
Re ×4 at 0.5000 0.5000 0.5000; neighbours 8 Hf at 2.84 Å, 6 Zn at 3.28 Å
Volume 70.5 Å³ per formula unit, formation energy -109 kJ/mol
Same arrangement of atoms: LiCu2Ga, MgAg2Cd, ScNbRu2, Rh2ZnSn

---

HfRh
Space group Pm-3m (No. 221), 2 atoms in the conventional cell
Cell: a = 3.237 Å
Hf ×1 at 0.5000 0.5000 0.5000; neighbours 8 Rh at 2.80 Å, 6 Hf at 3.24 Å
Rh ×1 at 0.0000 0.0000 0.0000; neighbours 8 Hf at 2.80 Å, 6 Rh at 3.24 Å
Volume 33.9 Å³ per formula unit, formation energy -169 kJ/mol
Same arrangement of atoms: DyPd, NiAl, CrCo, LuPd

---

HfRh3
Space group Pm-3m (No. 221), 4 atoms in the conventional cell
Cell: a = 3.896 Å
Hf ×1 at 0.0000 0.0000 0.0000; neighbours 12 Rh at 2.76 Å, 6 Hf at 3.90 Å
Rh ×3 at 0.5000 0.0000 0.5000; neighbours 8 Rh at 2.76 Å, 4 Hf at 2.76 Å
Volume 59.2 Å³ per formula unit, formation energy -293 kJ/mol
Same arrangement of atoms: CsYb3, DyIn3, TaZn3, ThIn3


Crystal structures (±0.05 eV/atom)

Hf10VSb5
Space group I422 (No. 97), 32 atoms in the conventional cell
Cell: a = 10.948 Å, c = 5.544 Å
Hf ×16 at 0.2169 0.0765 0.2613; neighbours 1 V at 2.84 Å, 5 Sb at 2.90–3.26 Å, 9 Hf at 3.13–3.62 Å
Hf ×4 at 0.5000 0.0000 0.5000; neighbours 10 Hf at 2.77–3.52 Å, 4 Sb at 2.89 Å
V ×2 at 0.0000 0.0000 0.5000; neighbours 2 Sb at 2.77 Å, 8 Hf at 2.84 Å
Sb ×8 at 0.3363 0.1637 0.7500; neighbours 10 Hf at 2.89–3.26 Å
Sb ×2 at 0.5000 0.5000 0.5000; neighbours 2 V at 2.77 Å, 8 Hf at 2.90 Å
Volume 332.2 Å³ per formula unit, formation energy -0.594 eV/atom
Same arrangement of atoms: W10Si5Ge, Ti10CrSb5, La10ZnPb5

Hf5ZnSb3
Space group P6_3/mcm (No. 193), 18 atoms in the conventional cell
Cell: a = 8.497 Å, c = 5.729 Å
Hf ×6 at 0.7298 0.7298 0.2500; neighbours 2 Zn at 2.71 Å, 5 Sb at 2.91–3.03 Å, 10 Hf at 3.45–3.98 Å
Hf ×4 at 0.3333 0.6667 0.5000; neighbours 8 Hf at 2.86–3.45 Å, 6 Sb at 3.00 Å
Zn ×2 at 0.0000 0.0000 0.0000; neighbours 6 Hf at 2.71 Å, 2 Zn at 2.86 Å
Sb ×6 at 0.3853 0.0000 0.7500; neighbours 9 Hf at 2.91–3.03 Å
Volume 179.1 Å³ per formula unit, formation energy -0.649 eV/atom
Same arrangement of atoms: Ce5AuSn3, Zr5FeSb3, Zr5CuIn3, Tb5CuPb3

ScHf5
Space group P-62m (No. 189), 6 atoms in the conventional cell
Cell: a = 5.562 Å, c = 5.052 Å
Hf ×3 at 0.6618 0.0000 0.5000; neighbours 10 Hf at 3.13–3.26 Å, 2 Sc at 3.15 Å
Hf ×2 at 0.3333 0.6667 0.0000; neighbours 9 Hf at 3.13–3.21 Å, 3 Sc at 3.21 Å
Sc ×1 at 0.0000 0.0000 0.0000; neighbours 12 Hf at 3.15–3.21 Å
Volume 135.3 Å³ per formula unit, formation energy -0.009 eV/atom
Same arrangement of atoms: MgIn5, Mg5Ti, MgTi5, MgGa5

Sc5Hf5Si6
Space group Amm2 (No. 38), 32 atoms in the conventional cell
Cell: a = 5.654 Å, b = 13.594 Å, c = 7.835 Å
Hf ×8 at 0.2496 0.3339 0.0007; neighbours 6 Si at 2.79–2.80 Å, 3 Hf at 2.82–3.31 Å, 5 Sc at 3.33–3.35 Å
Hf ×2 at 0.0000 0.0000 0.7528; neighbours 5 Si at 2.71–3.05 Å, 4 Hf at 3.31 Å, 6 Sc at 3.33–3.42 Å
Sc ×4 at 0.0000 0.3779 0.6207; neighbours 5 Si at 2.69–3.07 Å, 5 Sc at 3.32–3.42 Å, 5 Hf at 3.33–3.35 Å
Sc ×2 at 0.5000 0.5000 0.7447; neighbours 5 Si at 2.72–3.06 Å, 6 Sc at 3.32–3.42 Å, 4 Hf at 3.34 Å
Sc ×4 at 0.5000 0.1224 0.8777; neighbours 5 Si at 2.70–3.06 Å, 4 Sc at 3.32–3.41 Å, 6 Hf at 3.33–3.42 Å
Si ×2 at 0.0000 0.0000 0.3958; neighbours 4 Sc at 2.72–3.06 Å, 5 Hf at 2.79 Å
Si ×4 at 0.0000 0.1971 0.8025; neighbours 4 Sc at 2.69–3.06 Å, 5 Hf at 2.71–2.80 Å
Si ×2 at 0.5000 0.0000 0.6061; neighbours 3 Sc at 2.70–2.83 Å, 6 Hf at 2.79–3.05 Å
Si ×4 at 0.5000 0.3018 0.6978; neighbours 5 Sc at 2.71–3.07 Å, 4 Hf at 2.79 Å
Volume 301.1 Å³ per formula unit, formation energy -0.781 eV/atom


Crystal structures (±0.07 eV per atom)

### HfTaTc2
Space group Fm-3m (No. 225), 16 atoms in the conventional cell
Cell: a = 6.396 Å
Hf ×4 at 0.5000 0.5000 0.5000; neighbours 8 Tc at 2.77 Å, 6 Ta at 3.20 Å
Ta ×4 at 0.5000 0.5000 0.0000; neighbours 8 Tc at 2.77 Å, 6 Hf at 3.20 Å
Tc ×8 at 0.2500 0.7500 0.2500; neighbours 4 Ta at 2.77 Å, 4 Hf at 2.77 Å, 6 Tc at 3.20 Å
Volume 65.4 Å³ per formula unit, formation energy -2.15 eV per formula unit
Same arrangement of atoms: Rh2NiSn, TiTc2Si, BeTiCu2, MnNi2Sn

### TbHf
Space group P-6m2 (No. 187), 2 atoms in the conventional cell
Cell: a = 3.336 Å, c = 5.366 Å
Tb ×1 at 0.0000 0.0000 0.5000; neighbours 6 Hf at 3.30 Å, 6 Tb at 3.34 Å
Hf ×1 at 0.3333 0.6667 0.0000; neighbours 6 Tb at 3.30 Å, 6 Hf at 3.34 Å
Volume 51.7 Å³ per formula unit, formation energy 0.29 eV per formula unit
Same arrangement of atoms: LiIr, AgCd, ReZn, RuNi

### HfTc2
Space group P6_3/mmc (No. 194), 12 atoms in the conventional cell
Cell: a = 5.179 Å, c = 8.612 Å
Hf ×4 at 0.3333 0.6667 0.4371; neighbours 12 Tc at 3.04–3.06 Å, 4 Hf at 3.18–3.22 Å
Tc ×2 at 0.0000 0.0000 0.5000; neighbours 6 Tc at 2.65 Å, 6 Hf at 3.04 Å
Tc ×6 at 0.8278 0.1722 0.2500; neighbours 6 Tc at 2.50–2.68 Å, 6 Hf at 3.05 Å
Volume 50.0 Å³ per formula unit, formation energy -1.15 eV per formula unit
Same arrangement of atoms: ErRu2, TiOs2, SmRe2, Be2Cr

### ThHfTc2
Space group Fm-3m (No. 225), 16 atoms in the conventional cell
Cell: a = 6.766 Å
Hf ×4 at 0.0000 0.0000 0.0000; neighbours 8 Tc at 2.93 Å, 6 Th at 3.38 Å
Th ×4 at 0.5000 0.0000 0.0000; neighbours 8 Tc at 2.93 Å, 6 Hf at 3.38 Å, 12 Th at 4.78 Å
Tc ×8 at 0.2500 0.7500 0.2500; neighbours 4 Th at 2.93 Å, 4 Hf at 2.93 Å, 6 Tc at 3.38 Å
Volume 77.4 Å³ per formula unit, formation energy -0.90 eV per formula unit
Same arrangement of atoms: PaTc2Al, TbDyRh2, LuZrCo2, YPaTc2

### HfZrTc2
Space group Fm-3m (No. 225), 16 atoms in the conventional cell
Cell: a = 6.506 Å
Hf ×4 at 0.5000 0.0000 0.5000; neighbours 8 Tc at 2.82 Å, 6 Zr at 3.25 Å
Zr ×4 at 0.5000 0.5000 0.5000; neighbours 8 Tc at 2.82 Å, 6 Hf at 3.25 Å
Tc ×8 at 0.7500 0.2500 0.7500; neighbours 4 Zr at 2.82 Å, 4 Hf at 2.82 Å, 6 Tc at 3.25 Å
Volume 68.9 Å³ per formula unit, formation energy -1.73 eV per formula unit
Same arrangement of atoms: FeCo2Ga, FeRu2Si, Sc2RuIr, Ti2MnRh

### HfTe3
Space group P2_1/m (No. 11), 8 atoms in the conventional cell
Cell: a = 5.843 Å, b = 3.872 Å, c = 10.062 Å, β = 97.98 °
Hf ×2 at 0.2899 0.7500 0.6669; neighbours 8 Te at 2.92–3.14 Å, 2 Hf at 3.87 Å
Te ×2 at 0.4269 0.7500 0.1662; neighbours 2 Te at 2.82–3.03 Å, 2 Hf at 2.92 Å
Te ×2 at 0.7634 0.7500 0.5534; neighbours 4 Hf at 2.93–3.14 Å
Te ×2 at 0.9078 0.7500 0.1615; neighbours 2 Te at 2.82–3.03 Å, 2 Hf at 2.94 Å
Volume 112.7 Å³ per formula unit, formation energy -3.05 eV per formula unit